Crystal structures (computed, machine-learned potential, ±0.05 eV per atom)

### USO6
Space group Pnma (No. 62), 32 atoms in the conventional cell
Cell: a = 11.866 Å, b = 5.519 Å, c = 6.634 Å
U ×4 at 0.0736 0.7500 0.3963
S ×4 at 0.3683 0.7500 0.5547
O ×8 at 0.4166 0.4928 0.1020
O ×4 at 0.4729 0.7500 0.4457
O ×4 at 0.2707 0.7500 0.4217
O ×8 at 0.3606 0.5350 0.6886
Volume 108.6 Å³ per formula unit, formation energy −18.08 eV per formula unit

### Li10Mg7Cl24
Space group Cm (No. 8), 164 atoms in the conventional cell
Cell: a = 12.588 Å, b = 7.328 Å, c = 35.600 Å, β = 90.37 °
Li: neighbours 4 to 6 Cl at 2.31–2.62 Å
Mg: neighbours 6 Cl at 2.42–2.60 Å
Cl: neighbours 1 to 3 Mg at 2.42–2.60 Å, 0 to 3 Li at 2.31–2.62 Å
Volume 821.0 Å³ per formula unit, formation energy −89.25 eV per formula unit

### Mg3Hg
Space group Pm-3m (No. 221), 4 atoms in the conventional cell
Cell: a = 4.353 Å
Mg ×3 at 0.5000 0.5000 0.0000
Hg ×1 at 0.0000 0.0000 0.0000
Volume 82.5 Å³ per formula unit, formation energy −0.67 eV per formula unit
Same arrangement of atoms: V3Au, Rb3Zr, BeNi3, Mo3Zn

### CdGeN2
Space group Pbca (No. 61), 64 atoms in the conventional cell
Cell: a = 5.423 Å, b = 10.856 Å, c = 14.141 Å
Cd ×8 at 0.2216 0.9749 0.9387
Cd ×8 at 0.2977 0.2624 0.8101
Ge ×8 at 0.1859 0.0235 0.6870
Ge ×8 at 0.2912 0.2791 0.5615
N ×8 at 0.1381 0.4757 0.7927
N ×8 at 0.1309 0.2722 0.9538
N ×8 at 0.2007 0.4424 0.5804
N ×8 at 0.1914 0.1936 0.6687
Volume 52.0 Å³ per formula unit, formation energy −0.10 eV per formula unit

### CaW2O6
Space group Pmn2_1 (No. 31), 18 atoms in the conventional cell
Cell: a = 7.667 Å, b = 5.424 Å, c = 5.393 Å
Ca ×2 at 0.5000 0.2756 0.5040
W ×4 at 0.7498 0.7522 0.5012
O ×4 at 0.2765 0.0317 0.7190
O ×4 at 0.7290 0.5260 0.7776
O ×2 at 0.5000 0.2430 0.0524
O ×2 at 0.5000 0.7442 0.4589
Volume 112.2 Å³ per formula unit, formation energy −22.32 eV per formula unit

### Ni21B6Ge2
Space group Fm-3m (No. 225), 116 atoms in the conventional cell
Cell: a = 10.416 Å
Ni ×48 at 0.0000 0.1685 0.6685
Ni ×32 at 0.8809 0.8809 0.8809
Ni ×4 at 0.0000 0.5000 0.0000
Ge ×8 at 0.7500 0.7500 0.7500
B ×24 at 0.7734 0.0000 0.0000
Volume 282.6 Å³ per formula unit, formation energy −8.06 eV per formula unit
Same arrangement of atoms: Lu2Ni21B6, Cr21Mo2C6, V2Ni21B6, Ce2Pd21Si6